Polymorphs of SrCaMnTiO6 (calculated, ±1.5 kcal/mol)

a) Pma2, 110.3 Å³ per formula unit, relative energy 4.3 kcal/mol; a = 5.382 Å, b = 5.415 Å, c = 7.569 Å
   Sr: 12 O at 2.48–2.94 Å
   Ca: 12 O at 2.39–3.03 Å
   Ti: 6 O at 1.91–2.00 Å
   Mn: 6 O at 1.87–1.94 Å
   O: 0 to 2 Mn at 1.87–1.94 Å, 0 to 2 Ti at 1.91–2.00 Å, 0 to 4 Sr at 2.48–2.94 Å, 0 to 4 Ca at 2.39–3.03 Å
b) P2_1, 109.7 Å³ per formula unit, relative energy 0.0 kcal/mol; a = 5.384 Å, b = 5.369 Å, c = 7.589 Å, β = 90.0 °
   Sr: 12 O at 2.50–2.99 Å
   Ca: 12 O at 2.41–2.98 Å
   Ti: 6 O at 1.91–1.97 Å
   Mn: 6 O at 1.87–1.91 Å
   O: 1 Mn at 1.87–1.91 Å, 1 Ti at 1.91–1.97 Å, 0 to 4 Sr at 2.50–2.99 Å, 0 to 4 Ca at 2.41–2.98 Å
c) P1, 109.9 Å³ per formula unit, relative energy 2.6 kcal/mol; a = 7.597 Å, b = 7.605 Å, c = 7.611 Å, α = 90.1 °, β = 90.0 °, γ = 90.0 °
   Sr: 12 O at 2.50–3.09 Å
   Ca: 11 to 12 O at 2.37–3.14 Å
   Ti: 6 O at 1.90–1.98 Å
   Mn: 6 O at 1.88–1.95 Å
   O: 0 to 2 Mn at 1.88–1.95 Å, 1 to 3 Sr at 2.50–3.09 Å, 1 to 3 Ca at 2.37–3.14 Å, 0 to 2 Ti at 1.90–1.98 Å
d) P4mm, 111.0 Å³ per formula unit, relative energy 6.7 kcal/mol; a = 3.814 Å, c = 7.632 Å
   Sr: 12 O at 2.70–2.76 Å
   Ca: 12 O at 2.56–2.78 Å
   Ti: 6 O at 1.85–2.06 Å
   Mn: 6 O at 1.82–1.91 Å
   O: 0 to 2 Mn at 1.82–1.91 Å, 0 to 2 Ti at 1.85–2.06 Å, 0 to 4 Sr at 2.70–2.76 Å, 0 to 4 Ca at 2.56–2.78 Å